Relaxed crystal structure (computed, from a machine-learned potential, ±0.03 eV/atom)

NaV6O13
Space group Cm (No. 8), 80 atoms in the conventional cell
Cell: a = 21.998 Å, b = 3.701 Å, c = 11.857 Å, β = 111.88 °
Na ×2 at 0.6722 0.5000 0.7097; neighbours 8 O at 2.44–2.74 Å
Na ×2 at 0.8286 0.0000 0.2883; neighbours 8 O at 2.39–2.80 Å
V ×2 at 0.5528 0.5000 0.9633; neighbours 6 O at 1.84–2.04 Å, 1 V at 2.76 Å
V ×2 at 0.5649 0.0000 0.7772; neighbours 6 O at 1.63–2.31 Å
V ×2 at 0.5694 0.0000 0.4825; neighbours 6 O at 1.67–2.33 Å
V ×2 at 0.5695 0.5000 0.2867; neighbours 6 O at 1.65–2.30 Å
V ×2 at 0.7717 0.0000 0.9151; neighbours 6 O at 1.62–2.61 Å
V ×2 at 0.7533 0.0000 0.5980; neighbours 6 O at 1.87–2.11 Å
V ×2 at 0.7462 0.5000 0.3901; neighbours 6 O at 1.68–2.15 Å
V ×2 at 0.7293 0.5000 0.0724; neighbours 6 O at 1.63–2.58 Å
V ×2 at 0.9302 0.0000 0.7149; neighbours 6 O at 1.65–2.30 Å
V ×2 at 0.9303 0.5000 0.5189; neighbours 6 O at 1.67–2.32 Å
V ×2 at 0.9343 0.5000 0.2235; neighbours 6 O at 1.64–2.31 Å
V ×2 at 0.9482 0.0000 0.0383; neighbours 6 O at 1.84–2.04 Å, 1 V at 2.76 Å
O ×2 at 0.5574 0.0000 0.9388; neighbours 3 V at 1.88–1.98 Å
O ×2 at 0.5427 0.5000 0.7855; neighbours 4 V at 1.93–2.30 Å
O ×2 at 0.5438 0.0000 0.6049; neighbours 3 V at 1.74–2.32 Å
O ×2 at 0.5595 0.5000 0.4448; neighbours 3 V at 1.90–1.97 Å
O ×2 at 0.6440 0.0000 0.8155; neighbours 2 V at 1.63–2.61 Å, 2 Na at 2.44 Å
O ×2 at 0.5475 0.0000 0.3021; neighbours 4 V at 1.94–2.31 Å
O ×2 at 0.5428 0.5000 0.1107; neighbours 3 V at 1.84–1.95 Å
O ×2 at 0.6508 0.0000 0.5481; neighbours 2 V at 1.67–2.11 Å, 2 Na at 2.58 Å
O ×2 at 0.7499 0.5000 0.9259; neighbours 3 V at 1.93–1.95 Å, 1 Na at 2.50 Å
O ×2 at 0.6501 0.5000 0.3296; neighbours 2 V at 1.65–1.97 Å
O ×2 at 0.7512 0.0000 0.7594; neighbours 2 V at 1.73–1.93 Å, 2 Na at 2.46 Å
O ×2 at 0.6498 0.5000 0.0295; neighbours 2 V at 1.63–1.98 Å
O ×2 at 0.7487 0.5000 0.5728; neighbours 3 V at 1.87–2.15 Å, 1 Na at 2.74 Å
O ×2 at 0.7510 0.0000 0.4291; neighbours 3 V at 1.90–1.98 Å, 1 Na at 2.80 Å
O ×2 at 0.8513 0.0000 0.9685; neighbours 2 V at 1.62–1.98 Å
O ×2 at 0.7477 0.5000 0.2495; neighbours 2 V at 1.68–1.98 Å, 2 Na at 2.49 Å
O ×2 at 0.8497 0.0000 0.6711; neighbours 2 V at 1.65–1.97 Å
O ×2 at 0.7534 0.0000 0.0677; neighbours 3 V at 1.93–1.99 Å, 1 Na at 2.52 Å
O ×2 at 0.8489 0.5000 0.4529; neighbours 2 V at 1.67–2.10 Å, 2 Na at 2.60 Å
O ×2 at 0.9581 0.0000 0.8913; neighbours 3 V at 1.84–1.95 Å
O ×2 at 0.9520 0.5000 0.6992; neighbours 4 V at 1.94–2.31 Å
O ×2 at 0.8548 0.5000 0.1869; neighbours 2 V at 1.64–2.58 Å, 2 Na at 2.39 Å
O ×2 at 0.9402 0.0000 0.5562; neighbours 3 V at 1.90–1.97 Å
O ×2 at 0.9556 0.5000 0.3964; neighbours 3 V at 1.74–2.33 Å
O ×2 at 0.9569 0.0000 0.2157; neighbours 4 V at 1.93–2.30 Å
O ×2 at 0.9424 0.5000 0.0632; neighbours 3 V at 1.89–1.97 Å
Volume 223.9 Å³ per formula unit, formation energy -2.450 eV/atom